# Crystal structures (calculated, ±1.2 kcal/mol per atom)

Na3Sb3As2O14
Space group P2_1/c (No. 14), 44 atoms in the conventional cell
Cell: a = 6.426 Å, b = 7.232 Å, c = 12.460 Å, β = 107.49 °
Na ×2 at 0.0000 0.5000 0.0000
Na ×4 at 0.4618 0.2115 0.5666
Sb ×4 at 0.9774 0.7408 0.7473
Sb ×2 at 0.0000 0.5000 0.5000
As ×4 at 0.5834 0.2657 0.3384
O ×4 at 0.0682 0.4940 0.8021
O ×4 at 0.6837 0.0315 0.9054
O ×4 at 0.2945 0.7753 0.7621
O ×4 at 0.3901 0.5971 0.0712
O ×4 at 0.3288 0.3122 0.2556
O ×4 at 0.9652 0.2971 0.5943
O ×4 at 0.1010 0.3117 0.4152
Volume 276.1 Å³ per formula unit, formation energy -892 kcal/mol

CrPO4F
Space group P-1 (No. 2), 14 atoms in the conventional cell
Cell: a = 5.015 Å, b = 5.051 Å, c = 7.103 Å, α = 106.99 °, β = 109.16 °, γ = 96.69 °
Cr ×1 at 0.0000 0.0000 0.0000
Cr ×1 at 0.0000 0.0000 0.5000
P ×2 at 0.3269 0.6448 0.7633
O ×2 at 0.6385 0.7716 0.9249
O ×2 at 0.2581 0.7943 0.5985
O ×2 at 0.2985 0.3313 0.6479
O ×2 at 0.8773 0.3197 0.1154
F ×2 at 0.1165 0.9422 0.2646
Volume 79.0 Å³ per formula unit, formation energy -370 kcal/mol

Li10Co11O21
Space group P-1 (No. 2), 84 atoms in the conventional cell
Cell: a = 8.423 Å, b = 9.444 Å, c = 9.757 Å, α = 110.83 °, β = 106.72 °, γ = 98.55 °
Li ×2 at 0.7382 0.7869 0.5723
Li ×2 at 0.5952 0.2134 0.4277
Li ×2 at 0.4514 0.6469 0.2935
Li ×2 at 0.3089 0.0712 0.1431
Li ×2 at 0.1195 0.6434 0.2867
Li ×2 at 0.1596 0.5000 1.0000
Li ×2 at 0.9273 0.2134 0.4276
Li ×2 at 0.9766 0.0710 0.1426
Li ×2 at 0.7932 0.6469 0.2936
Li ×2 at 0.6428 0.0712 0.1425
Co ×1 at 0.5000 0.5000 0.5000
Co ×2 at 0.3571 0.9288 0.3571
Co ×2 at 0.1667 0.5002 0.5001
Co ×2 at 0.2138 0.3570 0.2149
Co ×2 at 0.0239 0.9288 0.3571
Co ×2 at 0.0714 0.7860 0.0713
Co ×2 at 0.8818 0.3570 0.2148
Co ×2 at 0.6909 0.9295 0.3580
Co ×2 at 0.7395 0.7884 0.0716
Co ×1 at 0.5000 0.5000 0.0000
Co ×2 at 0.5477 0.3551 0.2156
Co ×2 at 0.5956 0.2115 0.9283
O ×2 at 0.5496 0.8717 0.4629
O ×2 at 0.4063 0.3000 0.3203
O ×2 at 0.2164 0.8721 0.4631
O ×2 at 0.2641 0.7291 0.1768
O ×2 at 0.3076 0.5571 0.3944
O ×2 at 0.0734 0.3007 0.3197
O ×2 at 0.1208 0.1571 0.0347
O ×2 at 0.1171 0.1284 0.5370
O ×2 at 0.1647 0.9856 0.2513
O ×2 at 0.9301 0.7291 0.1768
O ×2 at 0.9780 0.5857 0.8912
O ×2 at 0.9743 0.5571 0.3944
O ×2 at 0.7405 0.2999 0.3202
O ×2 at 0.7881 0.1572 0.0347
O ×2 at 0.8317 0.9861 0.2518
O ×2 at 0.5964 0.7279 0.1753
O ×2 at 0.6436 0.5864 0.8922
O ×2 at 0.6408 0.5563 0.3939
O ×2 at 0.6866 0.4135 0.1077
O ×2 at 0.4540 0.1557 0.0345
O ×2 at 0.5017 0.0139 0.7481
Volume 333.4 Å³ per formula unit, formation energy -1676 kcal/mol

Gd2Co3Ga9
Space group Cmcm (No. 63), 56 atoms in the conventional cell
Cell: a = 12.670 Å, b = 7.362 Å, c = 9.411 Å
Gd ×8 at 0.3355 0.6669 0.7500
Ga ×8 at 0.6062 0.0574 0.7500
Ga ×4 at 0.5000 0.6230 0.2500
Ga ×8 at 0.5000 0.1657 0.0571
Ga ×16 at 0.3334 0.6677 0.0709
Co ×4 at 0.5000 0.5000 0.0000
Co ×8 at 0.6711 0.0000 0.0000
Volume 219.5 Å³ per formula unit, formation energy -179 kcal/mol

HoNiAl
Space group P-62m (No. 189), 9 atoms in the conventional cell
Cell: a = 6.994 Å, c = 3.759 Å
Ho ×3 at 0.0000 0.5832 0.0000
Al ×3 at 0.2381 0.0000 0.5000
Ni ×2 at 0.3333 0.6667 0.5000
Ni ×1 at 0.0000 0.0000 0.0000
Volume 53.1 Å³ per formula unit, formation energy -43 kcal/mol

Na6Sn2Si5Ge2SO24
Space group P1 (No. 1), 120 atoms in the conventional cell
Cell: a = 8.678 Å, b = 8.686 Å, c = 21.915 Å, α = 88.20 °, β = 88.53 °, γ = 60.05 °
Na: neighbours 4 to 8 O at 2.18–2.98 Å
Si: neighbours 4 O at 1.60–1.65 Å
Sn: neighbours 6 O at 1.92–2.29 Å
Ge: neighbours 5 to 6 O at 1.74–2.08 Å
S: neighbours 4 O at 1.45–1.49 Å
O: neighbours 0 to 1 Si at 1.60–1.65 Å, 0 to 1 Ge at 1.74–2.08 Å, 0 to 3 Na at 2.18–2.98 Å, 0 to 1 Sn at 1.92–2.29 Å, 0 to 1 S at 1.45–1.49 Å
Volume 476.8 Å³ per formula unit, formation energy -2227 kcal/mol

# Crystal structures (±0.05 eV/atom)

### HoSn3
Space group Amm2 (No. 38), 16 atoms in the conventional cell
Cell: a = 4.364 Å, b = 4.360 Å, c = 21.656 Å
Ho ×2 at 0.0000 0.5000 0.0186; neighbours 12 Sn at 3.09–3.43 Å, 4 Ho at 4.36 Å
Ho ×2 at 0.5000 0.5000 0.2904; neighbours 9 Sn at 3.13–3.26 Å, 4 Ho at 4.36 Å
Sn ×2 at 0.0000 0.5000 0.4018; neighbours 6 Sn at 3.08–3.42 Å, 4 Ho at 3.25–3.34 Å
Sn ×2 at 0.0000 0.0000 0.2655; neighbours 1 Sn at 2.91 Å, 4 Ho at 3.13 Å
Sn ×2 at 0.0000 0.0000 0.1310; neighbours 7 Sn at 2.91–3.19 Å, 2 Ho at 3.27 Å
Sn ×2 at 0.5000 0.0000 0.0237; neighbours 4 Ho at 3.09 Å, 8 Sn at 3.19–3.42 Å
Sn ×2 at 0.5000 0.5000 0.1409; neighbours 6 Sn at 3.09–3.35 Å, 3 Ho at 3.24–3.43 Å
Sn ×2 at 0.5000 0.0000 0.4021; neighbours 6 Sn at 3.08–3.42 Å, 4 Ho at 3.26–3.34 Å
Volume 103.0 Å³ per formula unit, formation energy -0.447 eV/atom

### Zn2NbN3
Space group Cmc2_1 (No. 36), 24 atoms in the conventional cell
Cell: a = 9.822 Å, b = 5.770 Å, c = 5.346 Å
Nb ×4 at 0.0000 0.8292 0.5140; neighbours 4 N at 1.90–2.00 Å
Zn ×8 at 0.6707 0.8372 0.5054; neighbours 4 N at 2.03–2.11 Å
N ×8 at 0.1590 0.3296 0.1226; neighbours 1 Nb at 1.90 Å, 3 Zn at 2.03–2.05 Å
N ×4 at 0.0000 0.8458 0.1419; neighbours 2 Nb at 1.99 Å, 2 Zn at 2.11 Å
Volume 75.7 Å³ per formula unit, formation energy -0.504 eV/atom

### MgMo4Te4S4
Space group C2 (No. 5), 26 atoms in the conventional cell
Cell: a = 5.788 Å, b = 3.342 Å, c = 38.666 Å, β = 92.91 °
Mg ×2 at 0.0000 0.1070 0.5000; neighbours 2 S at 2.65 Å
Te ×4 at 0.9431 0.6138 0.8251; neighbours 3 Mo at 2.68 Å
Te ×4 at 0.5914 0.1149 0.2716; neighbours 3 Mo at 2.69 Å
Mo ×4 at 0.9083 0.1154 0.2232; neighbours 6 Te at 2.68 Å, 6 Mo at 3.34 Å
Mo ×4 at 0.3681 0.1093 0.6074; neighbours 6 S at 2.44 Å
S ×4 at 0.9798 0.1095 0.4314; neighbours 3 Mo at 2.44 Å, 1 Mg at 2.65 Å
S ×4 at 0.0479 0.1089 0.6461; neighbours 3 Mo at 2.44 Å
Volume 373.5 Å³ per formula unit, formation energy -0.508 eV/atom